# GdCrO3 polymorphs (computed, ±0.8 kcal/mol)

1) Pnma, 55.3 Å³ per formula unit, relative energy 0.0 kcal/mol; a = 5.523 Å, b = 7.570 Å, c = 5.288 Å
   Gd (0.938, 0.250, 0.515): 9 O at 2.26–3.12 Å
   Cr (0.500, 0.000, 0.500): 6 O at 1.97–1.99 Å
   O (0.299, 0.949, 0.197): 2 Cr at 1.98 Å, 3 Gd at 2.30–2.65 Å
   O (0.469, 0.750, 0.598): 2 Cr at 1.97 Å, 3 Gd at 2.26–3.12 Å
2) Pm-3m, 54.6 Å³ per formula unit, relative energy 23.7 kcal/mol; a = 3.794 Å
   Gd (0.500, 0.500, 0.500): 12 O at 2.68 Å
   Cr (0.000, 0.000, 0.000): 6 O at 1.90 Å
   O (0.500, 0.000, 0.000): 2 Cr at 1.90 Å, 4 Gd at 2.68 Å


# GdCuSi polymorphs (±1.9 kJ/mol)

A) P6_3/mmc, 56.5 Å³ per formula unit, relative energy 0.0 kJ/mol
   Gd: 6 Cu at 3.05 Å, 6 Si at 3.05 Å, 8 Gd at 3.79–4.15 Å
   Cu: 3 Si at 2.40 Å, 6 Gd at 3.05 Å
   Si: 3 Cu at 2.40 Å, 6 Gd at 3.05 Å
B) P-6m2, 56.8 Å³ per formula unit, relative energy 11.9 kJ/mol
   Gd: 6 Cu at 3.07 Å, 6 Si at 3.07 Å, 8 Gd at 3.91–4.10 Å
   Cu: 3 Si at 2.36 Å, 6 Gd at 3.07 Å
   Si: 3 Cu at 2.36 Å, 6 Gd at 3.07 Å


# GdHoAl6 polymorphs (±7 meV/atom)

A) P-6m2, 154.8 Å³ per formula unit, energy above the lowest 0 meV/atom
   Gd: 12 Al at 3.06–3.12 Å, 6 Ho at 4.27 Å, 2 Gd at 4.61 Å
   Ho: 12 Al at 3.05–3.12 Å, 6 Gd at 4.27 Å, 2 Ho at 4.61 Å
   Al: 6 Al at 2.78–2.80 Å, 2 Ho at 3.05 Å, 2 Gd at 3.12 Å
   Al: 6 Al at 2.74–2.80 Å, 2 Gd at 3.06 Å, 2 Ho at 3.12 Å

B) P6_3/mmc, 152.7 Å³ per formula unit, energy above the lowest 7 meV/atom
   Gd: 12 Al at 2.97–3.04 Å, 6 Ho at 4.24 Å
   Ho: 12 Al at 3.03–3.06 Å, 6 Gd at 4.24 Å, 2 Ho at 4.79 Å
   Al: 6 Al at 2.77–2.93 Å, 2 Gd at 3.04 Å, 2 Ho at 3.06 Å
   Al: 4 Al at 2.93 Å, 2 Gd at 2.97 Å, 2 Ho at 3.03 Å


# GdI3O9 polymorphs (±8 kJ/mol)

a) P2_1/c, 191.7 Å³ per formula unit, relative energy 0.0 kJ/mol
   Gd: 9 O at 2.33–2.90 Å
   I: 3 to 4 O at 1.81–2.35 Å, 0 to 1 I at 3.33 Å
   O: 1 to 2 I at 1.81–2.35 Å, 0 to 2 Gd at 2.33–2.90 Å

b) P2_1/c, 197.9 Å³ per formula unit, relative energy 12.6 kJ/mol
   Gd: 8 O at 2.27–2.54 Å
   I: 3 O at 1.78–1.82 Å
   O: 1 I at 1.78–1.82 Å, 0 to 1 Gd at 2.27–2.54 Å